Relaxed crystal structure (computed, from a machine-learned potential, ±0.03 eV/atom)

KV4O8
Space group Cm (No. 8), 26 atoms in the conventional cell
Cell: a = 13.770 Å, b = 3.008 Å, c = 9.682 Å, β = 134.18 °
K ×2 at 0.5010 0.0000 0.9978; neighbours 12 O at 2.85–3.37 Å
V ×2 at 0.6604 0.0000 0.8246; neighbours 6 O at 1.80–1.99 Å
V ×2 at 0.3425 0.0000 0.1829; neighbours 6 O at 1.93–2.07 Å
V ×2 at 0.3434 0.5000 0.5022; neighbours 6 O at 1.83–2.04 Å
V ×2 at 0.6581 0.5000 0.4994; neighbours 6 O at 1.83–2.05 Å
O ×2 at 0.2033 0.0000 0.3606; neighbours 3 V at 1.83–2.04 Å, 2 K at 2.95 Å
O ×2 at 0.6517 0.5000 0.9500; neighbours 3 V at 1.93–1.99 Å, 2 K at 2.85 Å
O ×2 at 0.3404 0.5000 0.0341; neighbours 3 V at 1.80–2.07 Å, 2 K at 2.89 Å
O ×2 at 0.7986 0.0000 0.6443; neighbours 3 V at 1.86–2.05 Å, 2 K at 2.91 Å
O ×2 at 0.6614 0.5000 0.6959; neighbours 3 V at 1.87–1.96 Å, 1 K at 3.37 Å
O ×2 at 0.3358 0.5000 0.3062; neighbours 3 V at 1.83–1.96 Å, 1 K at 3.31 Å
O ×2 at 0.5385 0.0000 0.3661; neighbours 3 V at 1.92–1.94 Å, 1 K at 3.23 Å
O ×2 at 0.4647 0.0000 0.6360; neighbours 3 V at 1.93 Å, 1 K at 3.18 Å
Volume 143.8 Å³ per formula unit, formation energy -2.503 eV/atom